Crystal structures (computed, machine-learned potential, ±0.7 kcal/mol per atom)

### Cs2KYBr6
Space group Fm-3m (No. 225), 40 atoms in the conventional cell
Cell: a = 11.611 Å
Cs ×8 at 0.7500 0.2500 0.7500; neighbours 12 Br at 4.11 Å
K ×4 at 0.0000 0.0000 0.0000; neighbours 6 Br at 3.05 Å
Y ×4 at 0.0000 0.0000 0.5000; neighbours 6 Br at 2.75 Å
Br ×24 at 0.7372 0.0000 0.0000; neighbours 1 Y at 2.75 Å, 1 K at 3.05 Å, 4 Cs at 4.11 Å
Volume 391.3 Å³ per formula unit, formation energy −492 kcal/mol
Same arrangement of atoms: Sr2CoPrO6, CaEu2WO6, Cs2InBiI6, Cs2LiPrF6

### CsLa2Br7
Space group Pnma (No. 62), 40 atoms in the conventional cell
Cell: a = 13.509 Å, b = 7.580 Å, c = 13.914 Å
Cs ×4 at 0.4448 0.7500 0.8117; neighbours 12 Br at 3.71–4.17 Å
La ×4 at 0.2701 0.7500 0.4647; neighbours 7 Br at 2.97–3.08 Å
La ×4 at 0.2505 0.7500 0.1628; neighbours 7 Br at 2.97–3.00 Å
Br ×8 at 0.3306 0.0015 0.3104; neighbours 2 La at 2.98–3.00 Å, 2 Cs at 3.95–4.17 Å
Br ×8 at 0.3934 0.9911 0.5853; neighbours 2 La at 2.97–2.99 Å, 1 Cs at 3.71 Å
Br ×8 at 0.3742 0.9913 0.0432; neighbours 2 La at 2.97 Å, 2 Cs at 3.73–3.82 Å
Br ×4 at 0.0980 0.7500 0.3196; neighbours 2 La at 3.00–3.08 Å, 2 Cs at 3.84 Å
Volume 356.2 Å³ per formula unit, formation energy −519 kcal/mol

### Cs2LiLaBr6
Space group Fm-3m (No. 225), 40 atoms in the conventional cell
Cell: a = 11.150 Å
Cs ×8 at 0.2500 0.2500 0.7500; neighbours 12 Br at 3.94 Å
Li ×4 at 0.0000 0.5000 0.0000; neighbours 6 Br at 2.68 Å
La ×4 at 0.5000 0.0000 0.5000; neighbours 6 Br at 2.89 Å
Br ×24 at 0.2594 0.5000 0.5000; neighbours 1 Li at 2.68 Å, 1 La at 2.89 Å, 4 Cs at 3.94 Å
Volume 346.6 Å³ per formula unit, formation energy −487 kcal/mol
Same arrangement of atoms: K2NaGaCl6, NaSr2OsO6, Rb2CuCeCl6, Cs2CuLaCl6

* * *

Lowest-energy products of mixtures of solids, 0 K

CuBr2 + Ba -> Cu + BaBr2
Formation energies (kcal/mol): CuBr2 -30; Ba 0; Cu 0; BaBr2 -179.
ΔE = 1×(0) + 1×(-179) − 1×(-30) − 1×(0) = -149 ± 1.8 kcal/mol

Y2O3 + Ag: no products of lower energy found

WBr6 + CdBr2: no products of lower energy found

MoS2 + Lu2S3: no products of lower energy found

* * *

Bromides of Cu (±0.03 eV per atom of the compound)

compound  Br per Cu  formation energy per Cu (eV)  formation energy per Br (eV)
CuBr      1.00       -1.02                         -1.02
CuBr2     2.00       -1.29                         -0.64

2 CuBr + Br2 -> 2 CuBr2: -0.54 ± 0.12 eV, or -0.27 per Br

* * *

Lowest-energy products of mixtures of solids, 0 K

CuBr2 + Ni → Cu + NiBr2
Formation energies (eV): CuBr2 -1.29; Ni 0.00; Cu 0.00; NiBr2 -2.13.
ΔE = 1×(0.00) + 1×(-2.13) − 1×(-1.29) − 1×(0.00) = -0.84 ± 0.08 eV

PtS + Er2S3: no products of lower energy found

2 FeBr3 + 2 Hg → 2 FeBr2 + Hg2Br2
Formation energies (eV): FeBr3 -2.623; Hg 0.000; FeBr2 -2.426; Hg2Br2 -1.975.
ΔE = 2×(-2.426) + 1×(-1.975) − 2×(-2.623) − 2×(0.000) ≈ -1.58 ± 0.2 eV

GeI2 + TlI3 → GeI4 + TlI
Formation energies (eV): GeI2 -0.93; TlI3 -1.34; GeI4 -1.66; TlI -1.28.
ΔE = 1×(-1.66) + 1×(-1.28) − 1×(-0.93) − 1×(-1.34) = -0.67 ± 0.05 eV

* * *

CuBr2 + HfBr4: no products of lower energy found
10 ScCl3 + 10 Sm → 3 Sc + Sc7Cl10 + 10 SmCl2   -1718 ± 80 kJ/mol
2 Rh2S3 + 3 Th → 4 Rh + 3 ThS2   -1440 ± 110 kJ/mol
TlI + BeI2: no products of lower energy found
2 Na2Se + GeSe2 → Na4GeSe4   -90 ± 30 kJ/mol
CaS + Na2S: no products of lower energy found

* * *

Coordination of Cu by Br alone, 87 crystal sites

neighbours  share
6           43%
4           38%
3           13%
2           6%
other       1%

* * *

Crystal structure (±0.05 eV per atom)

### CuH2N2Br4
Space group P-1 (No. 2), 9 atoms in the conventional cell
Cell: a = 5.542 Å, b = 5.863 Å, c = 6.660 Å, α = 90.19 °, β = 90.35 °, γ = 110.92 °
Cu ×1 at 0.0000 0.0000 0.0000; neighbours 2 Br at 2.28 Å
H ×2 at 0.0686 0.5128 0.0140; neighbours 1 H at 0.74 Å
Br ×2 at 0.4318 0.2206 0.0003; neighbours 1 Cu at 2.28 Å
Br ×2 at 0.1234 0.8795 0.4988; neighbours 1 Br at 2.29 Å
N ×2 at 0.4399 0.5567 0.4984; neighbours 1 N at 1.10 Å
Volume 202.1 Å³ per formula unit, formation energy -0.02 eV per formula unit

* * *

Polymorphs of CuN6Br2 (±7 meV/atom)

1) P1, 214.9 Å³ per formula unit, energy above the lowest 0 meV/atom
   Cu: 1 N at 2.04 Å, 2 Br at 2.21–2.28 Å
   Br: 1 Cu at 2.21–2.28 Å
   N: 1 N at 1.10 Å, 0 to 1 Cu at 2.04 Å

2) P1, 168.8 Å³ per formula unit, energy above the lowest 793 meV/atom
   Cu: 4 N at 1.91–2.15 Å, 3 Br at 2.83–3.11 Å
   Br: 2 N at 1.84–2.29 Å, 1 to 2 Cu at 2.83–3.11 Å
   N: 0 to 2 Br at 1.84–2.29 Å, 0 to 2 Cu at 1.91–2.15 Å, 0 to 1 N at 1.10 Å

3) P1, 175.0 Å³ per formula unit, energy above the lowest 1159 meV/atom
   Cu: 2 N at 1.96–2.00 Å, 1 Br at 2.34 Å
   Br: 0 to 1 Cu at 2.34 Å, 2 Br at 2.80–2.82 Å
   N: 2 to 3 N at 1.20–1.55 Å, 0 to 1 Cu at 1.96–2.00 Å